Crystal structures (computed, from a machine-learned potential, ±3 kJ/mol per atom)

### InTeI7
Space group Pna2_1 (No. 33), 72 atoms in the conventional cell
Cell: a = 14.634 Å, b = 7.110 Å, c = 29.170 Å
In ×4 at 0.2617 0.6265 0.3832; neighbours 4 I at 2.71–2.73 Å
In ×4 at 0.1639 0.3019 0.6421; neighbours 4 I at 2.71–2.74 Å
Te ×4 at 0.9046 0.6026 0.7354; neighbours 4 I at 2.71–3.25 Å
Te ×4 at 0.1227 0.5512 0.9658; neighbours 3 I at 2.72–2.73 Å
I ×4 at 0.4114 0.8084 0.2276; neighbours 1 In at 2.73 Å
I ×4 at 0.7412 0.7802 0.7406; neighbours 1 Te at 2.71 Å
I ×4 at 0.9759 0.8284 0.6682; neighbours 1 Te at 2.74 Å
I ×4 at 0.7039 0.8706 0.5993; neighbours 1 In at 2.71 Å
I ×4 at 0.5084 0.2788 0.3065; neighbours 1 Te at 2.74 Å
I ×4 at 0.3164 0.2801 0.9596; neighbours 1 In at 2.73 Å
I ×4 at 0.4456 0.6095 0.0831; neighbours 1 In at 2.72 Å
I ×4 at 0.8328 0.3616 0.6481; neighbours 1 In at 2.74 Å, 1 Te at 3.25 Å
I ×4 at 0.2611 0.2424 0.3794; neighbours 1 In at 2.73 Å
I ×4 at 0.4469 0.8335 0.5340; neighbours 1 Te at 2.72 Å
I ×4 at 0.4668 0.7579 0.9458; neighbours 1 Te at 2.72 Å
I ×4 at 0.7025 0.6821 0.0202; neighbours 1 Te at 2.73 Å
I ×4 at 0.6713 0.7513 0.3079; neighbours 1 In at 2.71 Å
I ×4 at 0.5616 0.2583 0.8793; neighbours 1 In at 2.71 Å
Volume 379.4 Å³ per formula unit, formation energy -274 kJ/mol

### Li3SbP2O8
Space group P1 (No. 1), 42 atoms in the conventional cell
Cell: a = 7.882 Å, b = 8.174 Å, c = 8.514 Å, α = 61.45 °, β = 86.30 °, γ = 83.03 °
Li ×1 at 0.1296 0.6690 0.3161; neighbours 4 O at 1.90–2.12 Å
Li ×1 at 0.1463 0.0622 0.6295; neighbours 4 O at 1.86–1.91 Å
Li ×1 at 0.1066 0.0396 0.9623; neighbours 4 O at 1.89–2.01 Å
Li ×1 at 0.0340 0.7420 0.6246; neighbours 4 O at 1.89–1.99 Å
Li ×1 at 0.8215 0.6529 0.9911; neighbours 3 O at 1.90–2.00 Å
Li ×1 at 0.1020 0.3557 0.9472; neighbours 4 O at 1.87–2.04 Å
Li ×1 at 0.0011 0.3417 0.2901; neighbours 4 O at 1.93–2.08 Å
Li ×1 at 0.8491 0.9646 0.3607; neighbours 4 O at 1.87–2.02 Å
Li ×1 at 0.9114 0.3535 0.6768; neighbours 5 O at 1.90–2.40 Å
Sb ×1 at 0.5167 0.9450 0.0997; neighbours 3 O at 1.97–2.09 Å, 1 P at 2.95 Å
Sb ×1 at 0.5110 0.6328 0.7427; neighbours 4 O at 2.00–2.35 Å
Sb ×1 at 0.4997 0.3203 0.3537; neighbours 3 O at 1.97–2.05 Å
P ×1 at 0.2257 0.0182 0.3012; neighbours 4 O at 1.52–1.57 Å, 1 Sb at 2.95 Å
P ×1 at 0.1912 0.6747 0.9604; neighbours 4 O at 1.52–1.57 Å
P ×1 at 0.2754 0.3754 0.6606; neighbours 4 O at 1.50–1.57 Å
P ×1 at 0.7555 0.6078 0.3779; neighbours 4 O at 1.50–1.57 Å
P ×1 at 0.7613 0.2782 0.0357; neighbours 4 O at 1.50–1.57 Å
P ×1 at 0.7685 0.0202 0.6796; neighbours 4 O at 1.51–1.59 Å
O ×1 at 0.7310 0.8259 0.2642; neighbours 1 P at 1.56 Å, 1 Li at 2.02 Å, 1 Sb at 2.09 Å
O ×1 at 0.0913 0.8787 0.3705; neighbours 1 P at 1.53 Å, 3 Li at 1.94–1.96 Å
O ×1 at 0.4090 0.9068 0.3442; neighbours 1 P at 1.57 Å, 1 Sb at 2.09 Å
O ×1 at 0.7125 0.5452 0.5731; neighbours 1 P at 1.51 Å, 1 Li at 1.99 Å, 1 Sb at 2.35 Å
O ×1 at 0.8047 0.8835 0.6039; neighbours 1 P at 1.53 Å, 2 Li at 1.87–1.99 Å
O ×1 at 0.7320 0.9086 0.8805; neighbours 1 P at 1.53 Å, 1 Li at 1.90 Å
O ×1 at 0.4221 0.4101 0.7506; neighbours 1 P at 1.55 Å, 1 Sb at 2.00 Å
O ×1 at 0.1784 0.7804 0.0670; neighbours 1 P at 1.52 Å, 2 Li at 1.89 Å
O ×1 at 0.3743 0.5657 0.9838; neighbours 1 P at 1.57 Å, 1 Sb at 2.11 Å
O ×1 at 0.1719 0.8018 0.7593; neighbours 1 P at 1.53 Å, 2 Li at 1.86–1.89 Å
O ×1 at 0.1126 0.4886 0.6742; neighbours 1 P at 1.52 Å, 3 Li at 1.93–2.04 Å
O ×1 at 0.7024 0.4930 0.9242; neighbours 1 P at 1.57 Å, 1 Li at 2.00 Å, 1 Sb at 2.04 Å
O ×1 at 0.0561 0.5335 0.0274; neighbours 1 P at 1.54 Å, 3 Li at 1.87–2.08 Å
O ×1 at 0.9353 0.5347 0.3575; neighbours 1 P at 1.50 Å, 3 Li at 1.91–2.40 Å
O ×1 at 0.8118 0.2394 0.2211; neighbours 1 P at 1.52 Å, 2 Li at 1.97–2.04 Å
O ×1 at 0.5996 0.1817 0.0541; neighbours 1 P at 1.54 Å, 1 Sb at 1.97 Å
O ×1 at 0.9059 0.2268 0.9385; neighbours 1 P at 1.50 Å, 3 Li at 1.96–2.01 Å
O ×1 at 0.6294 0.5466 0.2852; neighbours 1 P at 1.57 Å, 1 Sb at 2.04 Å
O ×1 at 0.2286 0.1257 0.0963; neighbours 1 P at 1.53 Å, 2 Li at 1.89–1.95 Å
O ×1 at 0.2007 0.1495 0.3828; neighbours 1 P at 1.52 Å, 2 Li at 1.91–1.99 Å
O ×1 at 0.3225 0.4495 0.4568; neighbours 1 P at 1.57 Å, 1 Sb at 2.05 Å, 1 Li at 2.12 Å
O ×1 at 0.5987 0.1544 0.5921; neighbours 1 P at 1.59 Å, 1 Sb at 1.97 Å
O ×1 at 0.9104 0.1453 0.6354; neighbours 1 P at 1.51 Å, 2 Li at 1.90 Å
O ×1 at 0.2523 0.1707 0.7475; neighbours 1 P at 1.50 Å, 2 Li at 1.91–1.99 Å
Volume 159.4 Å³ per formula unit, formation energy -3268 kJ/mol

### LiCd2Al4O8
Space group R-3m (No. 166), 45 atoms in the conventional cell
Cell: a = 5.791 Å, c = 15.662 Å
Li ×3 at 0.3333 0.6667 0.6667; neighbours 6 O at 2.20 Å
Al ×3 at 0.6667 0.3333 0.8333; neighbours 6 O at 2.06 Å
Al ×9 at 0.8333 0.1667 0.6667; neighbours 6 O at 1.86–1.97 Å
Cd ×6 at 0.3333 0.6667 0.8163; neighbours 4 O at 2.06–2.20 Å
O ×6 at 0.6667 0.3333 0.6146; neighbours 3 Al at 1.86 Å, 1 Cd at 2.06 Å
O ×18 at 0.5191 0.4809 0.7416; neighbours 3 Al at 1.97–2.06 Å, 1 Cd at 2.20 Å, 1 Li at 2.20 Å
Volume 151.6 Å³ per formula unit, formation energy -3640 kJ/mol


Crystal structures (±0.05 eV/atom)

Li5Co2MnO8
Space group Pm (No. 6), 16 atoms in the conventional cell
Cell: a = 5.735 Å, b = 2.810 Å, c = 7.943 Å, β = 90.80 °
Li ×1; neighbours 6 O at 2.03–2.17 Å
Li ×1; neighbours 6 O at 1.95–2.11 Å
Li ×1; neighbours 6 O at 2.03–2.21 Å
Li ×1; neighbours 6 O at 1.99–2.11 Å
Li ×1; neighbours 6 O at 1.98–2.05 Å
Mn ×1; neighbours 6 O at 1.77–2.00 Å, 2 Mn at 2.81 Å
Co ×1; neighbours 6 O at 1.77–1.95 Å
Co ×1; neighbours 6 O at 1.89–1.92 Å
O ×1; neighbours 3 Co at 1.91–1.95 Å, 3 Li at 2.11–2.21 Å
O ×1; neighbours 1 Co at 1.92 Å, 2 Mn at 1.94 Å, 3 Li at 2.11–2.13 Å
O ×1; neighbours 1 Mn at 1.77 Å, 5 Li at 1.99–2.03 Å
O ×1; neighbours 2 Co at 1.89 Å, 4 Li at 1.95–2.08 Å
O ×1; neighbours 1 Co at 1.77 Å, 5 Li at 2.02–2.03 Å
O ×1; neighbours 3 Co at 1.89–1.93 Å, 3 Li at 2.04–2.17 Å
O ×1; neighbours 2 Co at 1.91 Å, 1 Mn at 2.00 Å, 3 Li at 2.11–2.16 Å
O ×1; neighbours 2 Mn at 1.90 Å, 4 Li at 1.99–2.08 Å
Volume 128.0 Å³ per formula unit, formation energy -1.878 eV/atom

---

LiSnPO4
Space group P-1 (No. 2), 28 atoms in the conventional cell
Cell: a = 5.533 Å, b = 8.336 Å, c = 9.268 Å, α = 104.58 °, β = 90.78 °, γ = 104.64 °
Li ×2; neighbours 4 O at 1.86–2.11 Å
Li ×2; neighbours 4 O at 1.87–2.12 Å
Sn ×2; neighbours 4 O at 2.09–2.91 Å
Sn ×2; neighbours 5 O at 2.17–2.78 Å
P ×2; neighbours 4 O at 1.48–1.58 Å
P ×2; neighbours 4 O at 1.49–1.58 Å
O ×2; neighbours 1 P at 1.54 Å, 2 Li at 1.94–1.96 Å, 1 Sn at 2.38 Å
O ×2; neighbours 1 P at 1.55 Å, 1 Li at 1.98 Å, 1 Sn at 2.17 Å
O ×2; neighbours 1 P at 1.58 Å, 2 Sn at 2.09–2.51 Å
O ×2; neighbours 1 P at 1.56 Å, 1 Li at 2.12 Å, 2 Sn at 2.25–2.78 Å
O ×2; neighbours 1 P at 1.58 Å, 1 Li at 2.11 Å, 2 Sn at 2.21–2.91 Å
O ×2; neighbours 1 P at 1.49 Å, 1 Li at 1.87 Å
O ×2; neighbours 1 P at 1.56 Å, 1 Li at 2.10 Å, 1 Sn at 2.17 Å
O ×2; neighbours 1 P at 1.48 Å, 1 Li at 1.86 Å
Volume 99.7 Å³ per formula unit, formation energy -2.246 eV/atom

---

Li2MnV5O12
Space group P1 (No. 1), 20 atoms in the conventional cell
Cell: a = 5.612 Å, b = 6.791 Å, c = 6.791 Å, α = 76.15 °, β = 72.82 °, γ = 73.50 °
Li ×1; neighbours 4 O at 1.97–2.24 Å
Li ×1; neighbours 4 O at 1.97–2.03 Å
Mn ×1; neighbours 6 O at 2.11–2.18 Å
V ×1; neighbours 6 O at 1.88–2.06 Å
V ×1; neighbours 5 O at 1.82–2.15 Å
V ×1; neighbours 4 O at 1.69–1.73 Å
V ×1; neighbours 5 O at 1.68–2.12 Å
V ×1; neighbours 4 O at 1.70–1.75 Å
O ×1; neighbours 2 V at 1.87–2.00 Å, 1 Li at 1.97 Å, 1 Mn at 2.11 Å
O ×1; neighbours 2 V at 1.82–1.88 Å, 1 Li at 1.97 Å
O ×1; neighbours 2 V at 1.73–2.05 Å, 1 Mn at 2.15 Å, 1 Li at 2.24 Å
O ×1; neighbours 2 V at 1.73–1.96 Å, 1 Li at 2.02 Å
O ×1; neighbours 2 V at 1.68–1.96 Å
O ×1; neighbours 2 V at 1.69–2.03 Å, 1 Li at 2.15 Å
O ×1; neighbours 2 V at 1.75–1.93 Å, 1 Li at 2.03 Å
O ×1; neighbours 2 V at 1.73–2.12 Å, 1 Mn at 2.12 Å
O ×1; neighbours 2 V at 1.70–1.97 Å
O ×1; neighbours 2 V at 1.82–2.00 Å, 1 Li at 2.03 Å, 1 Mn at 2.18 Å
O ×1; neighbours 2 V at 1.71–2.15 Å, 1 Mn at 2.12 Å
O ×1; neighbours 2 V at 1.73–2.06 Å, 1 Li at 2.15 Å, 1 Mn at 2.17 Å
Volume 233.6 Å³ per formula unit, formation energy -2.408 eV/atom

---

Li2ScHP2O8
Space group P2_1 (No. 4), 28 atoms in the conventional cell
Cell: a = 4.833 Å, b = 8.156 Å, c = 7.646 Å, β = 103.83 °
Li ×2; neighbours 4 O at 1.92–2.02 Å
Li ×2; neighbours 5 O at 1.95–2.32 Å
Sc ×2; neighbours 6 O at 2.04–2.15 Å
P ×2; neighbours 4 O at 1.52–1.58 Å
P ×2; neighbours 4 O at 1.53 Å
H ×2; neighbours 1 O at 1.02 Å
O ×2; neighbours 1 P at 1.52 Å, 1 Li at 1.97 Å, 1 Sc at 2.15 Å
O ×2; neighbours 1 P at 1.54 Å, 1 Li at 1.95 Å, 1 Sc at 2.10 Å
O ×2; neighbours 1 H at 1.02 Å, 1 P at 1.58 Å, 1 Li at 2.01 Å
O ×2; neighbours 1 P at 1.53 Å, 2 Li at 1.92–2.32 Å
O ×2; neighbours 1 P at 1.52 Å, 1 Li at 2.02 Å, 1 Sc at 2.10 Å
O ×2; neighbours 1 P at 1.53 Å, 1 Sc at 2.05 Å, 1 Li at 2.08 Å
O ×2; neighbours 1 P at 1.52 Å, 1 Li at 1.98 Å, 1 Sc at 2.09 Å
O ×2; neighbours 1 P at 1.54 Å, 1 Li at 1.98 Å, 1 Sc at 2.04 Å
Volume 146.3 Å³ per formula unit, formation energy -2.783 eV/atom

---

ScCo2In
Space group Amm2 (No. 38), 8 atoms in the conventional cell
Cell: a = 3.969 Å, b = 3.316 Å, c = 9.712 Å
Sc ×2; neighbours 7 Co at 2.70–2.73 Å, 6 In at 3.16–3.63 Å, 4 Sc at 3.32–3.97 Å
In ×2; neighbours 7 Co at 2.70–2.74 Å, 6 Sc at 3.16–3.63 Å, 2 In at 3.32 Å
Co ×2; neighbours 4 Co at 2.34–3.32 Å, 3 Sc at 2.70–2.72 Å, 4 In at 2.74 Å
Co ×2; neighbours 4 Co at 2.34–3.32 Å, 3 In at 2.70–2.72 Å, 4 Sc at 2.73 Å
Volume 63.9 Å³ per formula unit, formation energy -0.133 eV/atom

---

SmCo4B
Space group P6/mmm (No. 191), 12 atoms in the conventional cell
Cell: a = 5.062 Å, c = 6.803 Å
Sm ×1; neighbours 18 Co at 2.92–3.20 Å, 2 Sm at 3.40 Å
Sm ×1; neighbours 12 Co at 2.91 Å, 6 B at 2.92 Å, 2 Sm at 3.40 Å
Co ×2; neighbours 9 Co at 2.45–2.92 Å, 3 Sm at 2.92 Å
Co ×6; neighbours 2 B at 2.05 Å, 7 Co at 2.45–2.87 Å, 4 Sm at 2.91–3.20 Å
B ×2; neighbours 6 Co at 2.05 Å, 3 Sm at 2.92 Å
Volume 75.5 Å³ per formula unit, formation energy -0.243 eV/atom
Same arrangement of atoms: LuFe4B, ErFe4B, EuPt4B, DyNi4B